Relaxed crystal structures (computed, ±5 kJ/mol per atom)

### MgMn6O5F7
Space group C2 (No. 5), 38 atoms in the conventional cell
Cell: a = 10.246 Å, b = 6.561 Å, c = 6.511 Å, β = 103.94 °
Mg ×2 at 0.0000 0.5773 0.5000; neighbours 4 O at 2.05–2.11 Å, 2 F at 2.17 Å
Mn ×2 at 0.0000 0.1162 0.5000; neighbours 2 F at 2.11 Å, 4 O at 2.18–2.19 Å
Mn ×4 at 0.2464 0.3391 0.3722; neighbours 2 O at 2.02–2.09 Å, 5 F at 2.09–2.48 Å
Mn ×2 at 0.0000 0.3758 0.0000; neighbours 3 O at 1.90 Å, 3 F at 1.97–2.41 Å
Mn ×4 at 0.3531 0.3364 0.8467; neighbours 2 O at 1.81–1.94 Å, 4 F at 1.93–2.24 Å
O ×4 at 0.0442 0.3604 0.3002; neighbours 3 Mn at 1.90–2.18 Å, 1 Mg at 2.05 Å
O ×4 at 0.4212 0.3389 0.6154; neighbours 3 Mn at 1.81–2.19 Å, 1 Mg at 2.11 Å
O ×2 at 0.5000 0.1669 0.0000; neighbours 3 Mn at 1.91–1.94 Å
F ×4 at 0.2934 0.0348 0.3231; neighbours 3 Mn at 2.09–2.48 Å, 1 Mg at 2.17 Å
F ×2 at 0.0000 0.0754 0.0000; neighbours 3 Mn at 1.97–2.24 Å
F ×4 at 0.7601 0.3445 0.9552; neighbours 3 Mn at 1.93–2.41 Å
F ×4 at 0.2970 0.6422 0.3300; neighbours 4 Mn at 2.09–2.46 Å
Volume 212.4 Å³ per formula unit, formation energy -4664 kJ/mol

### Sr2CaSn5
Space group Cmcm (No. 63), 32 atoms in the conventional cell
Cell: a = 10.456 Å, b = 8.447 Å, c = 10.657 Å
Sr ×8 at 0.2971 0.5000 0.0000; neighbours 10 Sn at 3.37–3.60 Å, 3 Sr at 4.24–4.34 Å, 4 Ca at 4.27–4.54 Å
Ca ×4 at 0.5000 0.1450 0.7500; neighbours 9 Sn at 3.22–3.69 Å, 8 Sr at 4.27–4.54 Å
Sn ×8 at 0.5000 0.8162 0.9495; neighbours 4 Sn at 3.01–3.29 Å, 2 Ca at 3.22–3.50 Å, 4 Sr at 3.45–3.51 Å
Sn ×8 at 0.7020 0.7862 0.7500; neighbours 3 Sn at 2.99–3.01 Å, 2 Ca at 3.34–3.69 Å, 4 Sr at 3.37–3.60 Å
Sn ×4 at 0.5000 0.5354 0.7500; neighbours 4 Sn at 2.99–3.19 Å, 1 Ca at 3.30 Å, 4 Sr at 3.42 Å
Volume 235.3 Å³ per formula unit, formation energy -462 kJ/mol

### Hf2Ga3
Space group Fdd2 (No. 43), 40 atoms in the conventional cell
Cell: a = 9.375 Å, b = 13.566 Å, c = 5.461 Å
Hf ×16 at 0.6827 0.4476 0.9964; neighbours 9 Ga at 2.77–3.13 Å, 7 Hf at 3.33–3.81 Å
Ga ×8 at 0.0000 0.5000 0.8725; neighbours 4 Ga at 2.61–2.69 Å, 6 Hf at 2.77–3.13 Å
Ga ×16 at 0.1810 0.3644 0.0074; neighbours 4 Ga at 2.61–2.73 Å, 6 Hf at 2.82–3.01 Å
Volume 86.8 Å³ per formula unit, formation energy -289 kJ/mol

### Li2CoFeO4
Space group I-4m2 (No. 119), 16 atoms in the conventional cell
Cell: a = 3.998 Å, c = 8.428 Å
Li ×2 at 0.5000 0.0000 0.2500; neighbours 6 O at 2.00–2.30 Å
Li ×2 at 0.5000 0.5000 0.0000; neighbours 6 O at 2.01–2.23 Å
Fe ×2 at 0.0000 0.0000 0.0000; neighbours 6 O at 1.99–2.01 Å
Co ×2 at 0.0000 0.5000 0.2500; neighbours 6 O at 1.92–2.00 Å
O ×4 at 0.0000 0.5000 0.0227; neighbours 1 Co at 1.92 Å, 3 Li at 2.01–2.30 Å, 2 Fe at 2.01 Å
O ×4 at 0.0000 0.0000 0.2359; neighbours 1 Fe at 1.99 Å, 3 Li at 2.00–2.23 Å, 2 Co at 2.00 Å
Volume 67.4 Å³ per formula unit, formation energy -1370 kJ/mol